Relaxed crystal structures (calculated, machine-learned potential, ±5 kJ/mol per atom)

NaSrN
Space group P6_3mc (No. 186), 6 atoms in the conventional cell
Cell: a = 4.029 Å, c = 8.299 Å
Na ×2 at 0.6667 0.3333 0.7314; neighbours 3 N at 2.51 Å
Sr ×2 at 0.0000 0.0000 0.4952; neighbours 3 N at 2.54 Å
N ×2 at 0.3333 0.6667 0.6185; neighbours 3 Na at 2.51 Å, 3 Sr at 2.54 Å
Volume 58.3 Å³ per formula unit, formation energy -39 kJ/mol

---

Na3TaN2
Space group P-1 (No. 2), 48 atoms in the conventional cell
Cell: a = 9.067 Å, b = 9.408 Å, c = 10.315 Å, α = 101.81 °, β = 103.37 °, γ = 102.44 °
Na ×2 at 0.7138 0.9342 0.0090; neighbours 3 N at 2.56–2.69 Å
Na ×2 at 0.0048 0.2484 0.5316; neighbours 2 N at 2.46–2.71 Å
Na ×2 at 0.5278 0.6528 0.7739; neighbours 3 N at 2.45–3.01 Å
Na ×2 at 0.7061 0.2294 0.6459; neighbours 4 N at 2.46–3.06 Å
Na ×2 at 0.1150 0.2299 0.2186; neighbours 2 N at 2.61–2.63 Å
Na ×2 at 0.6310 0.2273 0.9528; neighbours 4 N at 2.38–3.05 Å
Na ×2 at 0.2393 0.0551 0.4265; neighbours 2 N at 2.46–2.51 Å
Na ×2 at 0.9559 0.5321 0.2271; neighbours 4 N at 2.47–2.84 Å
Na ×2 at 0.1321 0.0420 0.6935; neighbours 2 N at 2.44–2.46 Å
Na ×2 at 0.5386 0.6668 0.4425; neighbours 3 N at 2.51–2.80 Å
Na ×2 at 0.2053 0.7540 0.7708; neighbours 2 N at 2.49–2.56 Å
Na ×2 at 0.1762 0.4829 0.0646; neighbours 3 N at 2.47–2.62 Å
Ta ×2 at 0.4786 0.9777 0.6839; neighbours 4 N at 1.94–2.16 Å
Ta ×2 at 0.3469 0.3456 0.8351; neighbours 4 N at 1.94–1.99 Å
Ta ×2 at 0.2297 0.5338 0.5310; neighbours 3 N at 1.93–1.98 Å
Ta ×2 at 0.9403 0.1539 0.9052; neighbours 4 N at 1.86–2.17 Å
N ×1 at 0.5000 0.0000 0.5000; neighbours 2 Ta at 2.00 Å, 4 Na at 2.46–2.51 Å
N ×1 at 0.5000 0.5000 0.0000; neighbours 2 Ta at 1.99 Å, 4 Na at 3.01–3.05 Å
N ×1 at 0.0000 0.5000 0.5000; neighbours 2 Ta at 1.98 Å, 4 Na at 2.46–2.84 Å
N ×1 at 0.0000 0.0000 0.0000; neighbours 2 Ta at 2.00 Å, 4 Na at 2.56–2.61 Å
N ×2 at 0.4151 0.1707 0.7506; neighbours 2 Ta at 1.99–2.06 Å, 4 Na at 2.38–3.06 Å
N ×2 at 0.9117 0.3053 0.0372; neighbours 1 Ta at 1.86 Å, 6 Na at 2.38–2.63 Å
N ×2 at 0.3562 0.7409 0.5968; neighbours 2 Ta at 1.93–2.16 Å, 4 Na at 2.49–2.65 Å
N ×2 at 0.1557 0.2606 0.8794; neighbours 2 Ta at 1.94–2.10 Å, 4 Na at 2.44–2.69 Å
N ×2 at 0.2881 0.4411 0.6843; neighbours 2 Ta at 1.98 Å, 4 Na at 2.45–2.71 Å
N ×2 at 0.6976 0.0288 0.7914; neighbours 2 Ta at 1.94–2.17 Å, 4 Na at 2.46–2.64 Å
Volume 100.7 Å³ per formula unit, formation energy -192 kJ/mol